## Crystal structure (computed, ±0.07 eV/atom)

U2Co3Si5
Space group Ibam (No. 72), 40 atoms in the conventional cell
Cell: a = 9.529 Å, b = 11.063 Å, c = 5.574 Å
U ×8 at 0.2665 0.1330 0.5000; neighbours 10 Si at 2.83–3.09 Å, 7 Co at 2.93–3.30 Å, 4 U at 3.82–4.05 Å
Co ×4 at 0.0000 0.0000 0.7500; neighbours 6 Si at 2.33–2.54 Å, 2 Co at 2.79 Å, 4 U at 3.25 Å
Co ×8 at 0.3868 0.1379 0.0000; neighbours 5 Si at 2.25–2.33 Å, 5 U at 2.93–3.30 Å
Si ×8 at 0.8460 0.8962 0.0000; neighbours 3 Co at 2.25–2.33 Å, 2 Si at 2.46 Å, 4 U at 2.83–3.01 Å
Si ×8 at 0.5000 0.7298 0.7500; neighbours 3 Co at 2.29–2.54 Å, 2 Si at 2.46 Å, 4 U at 3.03–3.09 Å
Si ×4 at 0.5000 0.0000 0.7500; neighbours 4 Co at 2.33 Å, 4 U at 3.01 Å
Volume 146.9 Å³ per formula unit, formation energy -0.638 eV/atom